## Relaxed crystal structures (computed, ±0.05 eV/atom)

Na3Rh
Space group P6_3/mmc (No. 194), 8 atoms in the conventional cell
Cell: a = 6.335 Å, c = 5.145 Å
Na ×6 at 0.3581 0.1790 0.7500; neighbours 8 Na at 2.93–3.40 Å, 4 Rh at 3.08–3.17 Å
Rh ×2 at 0.6667 0.3333 0.2500; neighbours 12 Na at 3.08–3.17 Å
Volume 89.4 Å³ per formula unit, formation energy 0.471 eV/atom

Ta3I7
Space group Cmce (No. 64), 80 atoms in the conventional cell
Cell: a = 14.979 Å, b = 14.457 Å, c = 12.484 Å
Ta ×8 at 0.5000 0.1060 0.9267; neighbours 4 I at 2.80 Å, 4 Ta at 2.83 Å
Ta ×16 at 0.8960 0.5548 0.1066; neighbours 5 I at 2.78–3.09 Å, 2 Ta at 2.83 Å
I ×8 at 0.7500 0.6414 0.2500; neighbours 2 Ta at 3.09 Å
I ×16 at 0.3761 0.2302 0.0142; neighbours 2 Ta at 2.80 Å
I ×8 at 0.2590 0.5000 0.0000; neighbours 2 Ta at 2.79 Å
I ×8 at 0.5000 0.1361 0.2672; neighbours 2 Ta at 2.80 Å
I ×16 at 0.6233 0.4028 0.2585; neighbours 2 Ta at 2.78–2.80 Å
Volume 337.9 Å³ per formula unit, formation energy -0.558 eV/atom

Li5Co5V2O12
Space group C2 (No. 5), 48 atoms in the conventional cell
Cell: a = 4.986 Å, b = 8.920 Å, c = 9.707 Å, β = 101.37 °
Li ×4 at 0.2576 0.5803 0.2464; neighbours 6 O at 1.99–2.20 Å
Li ×4 at 0.7589 0.9189 0.7546; neighbours 6 O at 1.98–2.23 Å
Li ×2 at 0.5000 0.5730 0.0000; neighbours 6 O at 2.05–2.16 Å
V ×2 at 0.0000 0.7377 0.0000; neighbours 6 O at 1.85–2.03 Å
V ×2 at 0.5000 0.7522 0.5000; neighbours 6 O at 1.87–2.00 Å
Co ×2 at 0.0000 0.9224 0.5000; neighbours 6 O at 2.05–2.11 Å
Co ×4 at 0.2574 0.7517 0.7545; neighbours 6 O at 2.04–2.21 Å
Co ×2 at 0.0000 0.5804 0.5000; neighbours 6 O at 2.04–2.10 Å
Co ×2 at 0.5000 0.9197 0.0000; neighbours 6 O at 2.01–2.10 Å
O ×4 at 0.1208 0.9031 0.8827; neighbours 3 Li at 1.98–2.18 Å, 2 Co at 2.01–2.04 Å, 1 V at 2.03 Å
O ×4 at 0.1499 0.7511 0.3860; neighbours 1 V at 1.87 Å, 3 Co at 2.10–2.21 Å, 2 Li at 2.13–2.18 Å
O ×4 at 0.1127 0.5984 0.8820; neighbours 1 V at 1.85 Å, 3 Li at 2.02–2.23 Å, 2 Co at 2.07–2.10 Å
O ×4 at 0.6163 0.9080 0.3777; neighbours 1 V at 1.99 Å, 3 Co at 2.05–2.09 Å, 2 Li at 2.05–2.20 Å
O ×4 at 0.6551 0.7510 0.8866; neighbours 1 V at 1.85 Å, 3 Li at 2.10–2.16 Å, 2 Co at 2.10–2.14 Å
O ×4 at 0.6178 0.5950 0.3774; neighbours 2 Li at 1.99–2.19 Å, 1 V at 2.00 Å, 3 Co at 2.04–2.10 Å
Volume 211.6 Å³ per formula unit, formation energy -1.911 eV/atom

MgHoTl
Space group P-62m (No. 189), 9 atoms in the conventional cell
Cell: a = 7.484 Å, c = 4.549 Å
Ho ×3 at 0.5747 0.0000 0.0000; neighbours 5 Tl at 3.18 Å, 6 Mg at 3.36–3.58 Å, 6 Ho at 3.87–4.55 Å
Mg ×3 at 0.2447 0.0000 0.5000; neighbours 4 Tl at 2.88–2.92 Å, 2 Mg at 3.17 Å, 6 Ho at 3.36–3.58 Å
Tl ×2 at 0.3333 0.6667 0.5000; neighbours 3 Mg at 2.88 Å, 6 Ho at 3.19 Å
Tl ×1 at 0.0000 0.0000 0.0000; neighbours 6 Mg at 2.92 Å, 3 Ho at 3.18 Å
Volume 73.6 Å³ per formula unit, formation energy -0.471 eV/atom

SrCuP2O7
Space group P2_1/c (No. 14), 44 atoms in the conventional cell
Cell: a = 5.357 Å, b = 8.105 Å, c = 13.452 Å, β = 112.79 °
Sr ×4 at 0.5059 0.1556 0.7185; neighbours 9 O at 2.48–3.06 Å
Cu ×4 at 0.1822 0.3551 0.8868; neighbours 5 O at 1.91–2.27 Å
P ×4 at 0.9059 0.4632 0.6600; neighbours 4 O at 1.50–1.59 Å
P ×4 at 0.8320 0.1938 0.5127; neighbours 4 O at 1.50–1.60 Å
O ×4 at 0.9775 0.6409 0.6501; neighbours 1 P at 1.51 Å, 1 Cu at 1.91 Å, 1 Sr at 2.65 Å
O ×4 at 0.6775 0.4397 0.6972; neighbours 1 P at 1.50 Å, 2 Sr at 2.48–2.54 Å
O ×4 at 0.1653 0.3761 0.7338; neighbours 1 P at 1.53 Å, 1 Cu at 2.03 Å, 2 Sr at 2.62–2.79 Å
O ×4 at 0.8176 0.3840 0.5430; neighbours 2 P at 1.59 Å
O ×4 at 0.7743 0.4047 0.0988; neighbours 1 P at 1.53 Å, 1 Cu at 1.96 Å, 1 Sr at 2.59 Å
O ×4 at 0.1222 0.3374 0.0225; neighbours 1 P at 1.53 Å, 1 Cu at 1.98 Å, 1 Sr at 2.64 Å
O ×4 at 0.6169 0.3252 0.9015; neighbours 1 P at 1.50 Å, 1 Cu at 2.27 Å, 2 Sr at 2.68–3.06 Å
Volume 134.6 Å³ per formula unit, formation energy -2.583 eV/atom

Li9Ni15O28
Space group P-1 (No. 2), 52 atoms in the conventional cell
Cell: a = 7.531 Å, b = 8.189 Å, c = 8.550 Å, α = 104.37 °, β = 105.50 °, γ = 104.80 °
Li ×1 at 0.5000 0.0000 0.5000; neighbours 6 O at 2.01–2.15 Å
Li ×2 at 0.4323 0.2690 0.7095; neighbours 6 O at 2.05–2.34 Å
Li ×2 at 0.9236 0.2800 0.2045; neighbours 6 O at 2.01–2.23 Å
Li ×2 at 0.8500 0.5793 0.4318; neighbours 6 O at 1.95–2.26 Å
Li ×2 at 0.3630 0.5779 0.9360; neighbours 6 O at 2.04–2.20 Å
Ni ×1 at 0.0000 0.0000 0.0000; neighbours 6 O at 1.99–2.05 Å
Ni ×2 at 0.3583 0.0725 0.9298; neighbours 6 O at 1.85–2.06 Å
Ni ×2 at 0.8641 0.0753 0.4312; neighbours 6 O at 1.87–2.04 Å
Ni ×2 at 0.5676 0.2100 0.2903; neighbours 6 O at 1.87–2.07 Å
Ni ×2 at 0.0716 0.2136 0.7871; neighbours 6 O at 1.87–2.10 Å
Ni ×2 at 0.7916 0.3589 0.6457; neighbours 6 O at 1.85–1.89 Å
Ni ×1 at 0.0000 0.5000 0.0000; neighbours 6 O at 1.88–2.06 Å
Ni ×2 at 0.7138 0.6448 0.8572; neighbours 6 O at 1.86–2.06 Å
Ni ×1 at 0.5000 0.5000 0.5000; neighbours 6 O at 1.88–2.10 Å
O ×2 at 0.3997 0.0125 0.7109; neighbours 3 Ni at 1.87–1.94 Å, 2 Li at 2.06–2.12 Å
O ×2 at 0.9071 0.0303 0.2012; neighbours 4 Ni at 1.85–2.07 Å, 1 Li at 2.01 Å
O ×2 at 0.8067 0.1363 0.6505; neighbours 3 Ni at 1.87–2.01 Å, 1 Li at 2.15 Å
O ×2 at 0.1264 0.1602 0.5828; neighbours 3 Ni at 1.87–1.92 Å, 2 Li at 2.10–2.13 Å
O ×2 at 0.8605 0.3110 0.4491; neighbours 3 Ni at 1.87–2.07 Å, 3 Li at 1.99–2.26 Å
O ×2 at 0.0230 0.2537 0.9972; neighbours 4 Ni at 1.87–2.06 Å, 1 Li at 2.09 Å
O ×2 at 0.5299 0.2530 0.5048; neighbours 3 Ni at 1.85–2.10 Å, 2 Li at 2.01–2.06 Å
O ×2 at 0.3427 0.3144 0.9170; neighbours 3 Ni at 1.89–2.05 Å, 3 Li at 2.05–2.09 Å
O ×2 at 0.2866 0.1250 0.1266; neighbours 4 Ni at 1.86–2.03 Å
O ×2 at 0.6190 0.1759 0.0847; neighbours 3 Ni at 1.87–2.06 Å, 2 Li at 2.04–2.09 Å
O ×2 at 0.7313 0.4171 0.8493; neighbours 3 Ni at 1.89–1.92 Å, 2 Li at 2.10–2.13 Å
O ×2 at 0.7704 0.5785 0.6313; neighbours 3 Ni at 1.88–2.06 Å, 2 Li at 1.95–2.17 Å
O ×2 at 0.5529 0.4428 0.2937; neighbours 3 Ni at 1.88–1.93 Å, 3 Li at 2.08–2.34 Å
O ×2 at 0.0568 0.4677 0.7959; neighbours 3 Ni at 1.88–2.10 Å, 3 Li at 2.03–2.22 Å
Volume 462.0 Å³ per formula unit, formation energy -1.364 eV/atom

MgMo2W2Te4Se2S2
Space group R3m (No. 160), 39 atoms in the conventional cell
Cell: a = 3.354 Å, c = 88.033 Å
Mg ×3 at 0.3333 0.6667 0.1592; neighbours 1 Se at 2.89 Å, 1 Te at 3.10 Å
Te ×3 at 0.3333 0.6667 0.3427; neighbours 3 Mo at 2.69 Å
Te ×3 at 0.3333 0.6667 0.1944; neighbours 3 W at 2.69 Å, 1 Mg at 3.10 Å
Te ×3 at 0.3333 0.6667 0.3851; neighbours 3 Mo at 2.69 Å
Te ×3 at 0.3333 0.6667 0.2369; neighbours 3 W at 2.70 Å
Mo ×3 at 0.3333 0.6667 0.2897; neighbours 6 S at 2.45 Å
Mo ×3 at 0.0000 0.0000 0.3639; neighbours 6 Te at 2.69 Å, 6 Mo at 3.35 Å
W ×3 at 0.3333 0.6667 0.4410; neighbours 6 Se at 2.54 Å
W ×3 at 0.0000 0.0000 0.2156; neighbours 6 Te at 2.69 Å, 6 W at 3.35 Å
Se ×3 at 0.3333 0.6667 0.1264; neighbours 3 W at 2.54 Å, 1 Mg at 2.89 Å
Se ×3 at 0.0000 0.0000 0.4223; neighbours 3 W at 2.54 Å
S ×3 at 0.0000 0.0000 0.3067; neighbours 3 Mo at 2.45 Å
S ×3 at 0.0000 0.0000 0.2727; neighbours 3 Mo at 2.45 Å
Volume 285.8 Å³ per formula unit, formation energy -0.400 eV/atom

BaMnBiTiO6
Space group P1 (No. 1), 10 atoms in the conventional cell
Cell: a = 5.495 Å, b = 5.580 Å, c = 5.742 Å, α = 61.06 °, β = 61.50 °, γ = 89.93 °
Ba ×1 at 0.0056 0.0184 0.9909; neighbours 12 O at 2.73–3.04 Å
Ti ×1 at 0.7609 0.2883 0.4778; neighbours 6 O at 1.80–2.17 Å
Mn ×1 at 0.2545 0.7455 0.4925; neighbours 6 O at 1.92–2.36 Å
Bi ×1 at 0.5563 0.6261 0.8931; neighbours 7 O at 2.15–2.91 Å
O ×1 at 0.4888 0.9561 0.5350; neighbours 1 Mn at 1.92 Å, 1 Ti at 2.17 Å, 1 Bi at 2.19 Å, 2 Ba at 2.88–2.90 Å
O ×1 at 0.9928 0.4862 0.5191; neighbours 1 Ti at 1.86 Å, 1 Mn at 1.94 Å, 2 Ba at 2.74–3.02 Å, 1 Bi at 2.77 Å
O ×1 at 0.4865 0.4850 0.5287; neighbours 1 Ti at 1.86 Å, 1 Mn at 1.93 Å, 2 Ba at 2.73–3.04 Å, 1 Bi at 2.74 Å
O ×1 at 0.9764 0.9568 0.5291; neighbours 1 Mn at 1.92 Å, 1 Ti at 2.17 Å, 1 Bi at 2.19 Å, 2 Ba at 2.86–2.91 Å
O ×1 at 0.5121 0.9607 0.9821; neighbours 1 Bi at 2.15 Å, 1 Mn at 2.16 Å, 1 Ti at 2.17 Å, 2 Ba at 2.76–2.78 Å
O ×1 at 0.9661 0.4769 0.0517; neighbours 1 Ti at 1.80 Å, 1 Mn at 2.36 Å, 2 Ba at 2.74–2.86 Å, 2 Bi at 2.79–2.91 Å
Volume 129.2 Å³ per formula unit, formation energy -2.509 eV/atom

---

## Relaxed crystal structures (±5 kJ/mol per atom)

YCuAs2
Space group P4/nmm (No. 129), 8 atoms in the conventional cell, origin choice 2
Cell: a = 3.868 Å, c = 9.807 Å
Y ×2 at 0.2500 0.2500 0.7637; neighbours 8 As at 2.91–3.02 Å, 4 Cu at 3.23 Å, 4 Y at 3.87 Å
Cu ×2 at 0.7500 0.2500 0.5000; neighbours 4 As at 2.50 Å, 4 Cu at 2.73 Å, 4 Y at 3.23 Å
As ×2 at 0.2500 0.7500 0.0000; neighbours 4 As at 2.73 Å, 4 Y at 3.02 Å
As ×2 at 0.2500 0.2500 0.3385; neighbours 4 Cu at 2.50 Å, 4 Y at 2.91 Å
Volume 73.3 Å³ per formula unit, formation energy −377 kJ/mol
Same arrangement of atoms: ZrCuGe2, LuCuAs2, PrFeSb2, ZrNiP2

Nb12O29
Space group P1 (No. 1), 82 atoms in the conventional cell
Cell: a = 3.825 Å, b = 10.517 Å, c = 28.809 Å, α = 89.99 °, β = 89.94 °, γ = 79.53 °
Nb: neighbours 6 O at 1.75–2.41 Å
O: neighbours 2 to 4 Nb at 1.75–2.41 Å
Volume 569.8 Å³ per formula unit, formation energy −11127 kJ/mol